# Relaxed crystal structures (calculated, ±0.05 eV/atom)

### CaSm3
Space group P6_3/mmc (No. 194), 8 atoms in the conventional cell
Cell: a = 7.374 Å, c = 5.924 Å
Ca ×2 at 0.6667 0.3333 0.2500
Sm ×6 at 0.3264 0.1632 0.7500
Volume 139.5 Å³ per formula unit, formation energy 0.128 eV/atom

---

### CaSmZn2
Space group Fm-3m (No. 225), 16 atoms in the conventional cell
Cell: a = 7.263 Å
Ca ×4 at 0.5000 0.5000 0.5000
Sm ×4 at 0.0000 0.0000 0.0000
Zn ×8 at 0.2500 0.7500 0.7500
Volume 95.8 Å³ per formula unit, formation energy -0.260 eV/atom

---

### Ca7Sn6
Space group Pnma (No. 62), 52 atoms in the conventional cell
Cell: a = 7.848 Å, b = 23.616 Å, c = 8.419 Å
Ca ×8 at 0.4968 0.3359 0.6751
Ca ×8 at 0.3281 0.3521 0.1792
Ca ×8 at 0.1689 0.9783 0.3260
Ca ×4 at 0.1661 0.2500 0.4937
Sn ×8 at 0.5000 0.4420 0.4463
Sn ×8 at 0.3404 0.9010 0.0251
Sn ×4 at 0.2940 0.2500 0.8882
Sn ×4 at 0.0410 0.2500 0.1352
Volume 390.1 Å³ per formula unit, formation energy -0.693 eV/atom

---

### Ca31Sn20
Space group I4/mcm (No. 140), 204 atoms in the conventional cell
Cell: a = 12.451 Å, c = 39.724 Å
Ca ×32 at 0.7108 0.4224 0.1369
Ca ×32 at 0.7864 0.9149 0.2878
Ca ×8 at 0.5000 0.0000 0.1621
Ca ×8 at 0.0000 0.5000 0.0734
Ca ×32 at 0.5552 0.7099 0.4470
Ca ×8 at 0.1659 0.6659 0.0000
Ca ×4 at 0.5000 0.0000 0.2500
Sn ×16 at 0.1979 0.3021 0.4251
Sn ×16 at 0.3468 0.1532 0.2086
Sn ×8 at 0.0000 0.0000 0.3268
Sn ×16 at 0.1616 0.3384 0.1238
Sn ×8 at 0.4128 0.9128 0.0000
Sn ×8 at 0.5000 0.5000 0.4051
Sn ×4 at 0.5000 0.5000 0.0000
Sn ×4 at 0.0000 0.0000 0.2500
Volume 1539.5 Å³ per formula unit, formation energy -0.710 eV/atom